Crystal structures (calculated, ±3 kJ/mol per atom)

NaCu2O3
Space group Cmmm (No. 65), 12 atoms in the conventional cell
Cell: a = 3.699 Å, b = 11.476 Å, c = 3.343 Å
Na ×2 at 0.5000 0.5000 0.0000; neighbours 8 O at 2.49–2.65 Å
Cu ×4 at 0.0000 0.3418 0.5000; neighbours 4 O at 1.82–1.87 Å
O ×4 at 0.0000 0.1797 0.5000; neighbours 3 Cu at 1.86 Å, 2 Na at 2.65 Å
O ×2 at 0.5000 0.0000 0.5000; neighbours 2 Cu at 1.82 Å, 4 Na at 2.49 Å
Volume 70.9 Å³ per formula unit, formation energy -531 kJ/mol

---

NaCuO2
Space group Pnnm (No. 58), 8 atoms in the conventional cell
Cell: a = 5.641 Å, b = 5.826 Å, c = 2.731 Å
Na ×2 at 0.0000 0.0000 0.0000; neighbours 6 O at 2.40 Å
Cu ×2 at 0.0000 0.5000 0.5000; neighbours 4 O at 1.84 Å
O ×4 at 0.8247 0.6256 0.0000; neighbours 2 Cu at 1.84 Å, 3 Na at 2.40 Å
Volume 44.9 Å³ per formula unit, formation energy -439 kJ/mol

---

NaCuO
Space group P4/mmm (No. 123), 3 atoms in the conventional cell
Cell: a = 3.417 Å, c = 3.608 Å
Na ×1 at 0.0000 0.0000 0.0000; neighbours 4 O at 2.42 Å
Cu ×1 at 0.5000 0.5000 0.5000; neighbours 2 O at 1.80 Å
O ×1 at 0.5000 0.5000 0.0000; neighbours 2 Cu at 1.80 Å, 4 Na at 2.42 Å
Volume 42.1 Å³ per formula unit, formation energy -317 kJ/mol